# Mixtures of solids and their lowest-energy products at 0 K (calculated)

CdCl2 + PtCl2: no products of lower energy found

VCl5 + OsCl4: no products of lower energy found

ZrSe2 + 4 Pt -> PtSe2 + ZrPt3
Formation energies (kJ/mol): ZrSe2 -440; Pt 0; PtSe2 -114; ZrPt3 -408.
ΔE = 1×(-114) + 1×(-408) − 1×(-440) − 4×(0) = -82 ± 30 kJ/mol

YCl3 + Ce -> Y + CeCl3
Formation energies (kJ/mol): YCl3 -1018; Ce 0; Y 0; CeCl3 -1059.
ΔE = 1×(0) + 1×(-1059) − 1×(-1018) − 1×(0) = -41 ± 10 kJ/mol